Crystal structures (calculated, ±0.03 eV/atom)

Pb2YSbO6
Space group C2/c (No. 15), 40 atoms in the conventional cell
Cell: a = 10.177 Å, b = 5.805 Å, c = 10.121 Å, β = 108.40 °
Y ×4; neighbours 6 O at 2.20–2.28 Å
Sb ×4; neighbours 6 O at 1.98 Å
Pb ×8; neighbours 7 O at 2.41–3.09 Å
O ×8; neighbours 1 Sb at 1.99 Å, 1 Y at 2.24 Å, 2 Pb at 2.45–2.66 Å
O ×8; neighbours 1 Sb at 1.98 Å, 1 Y at 2.28 Å, 2 Pb at 2.41–2.86 Å
O ×8; neighbours 1 Sb at 1.98 Å, 1 Y at 2.20 Å, 3 Pb at 2.44–3.09 Å
Volume 141.8 Å³ per formula unit, formation energy -2.075 eV/atom

MgMn2Bi2V2O10
Space group P-1 (No. 2), 17 atoms in the conventional cell
Cell: a = 5.309 Å, b = 7.158 Å, c = 7.492 Å, α = 112.91 °, β = 110.17 °, γ = 95.16 °
Mg ×1; neighbours 6 O at 2.00–2.17 Å
Mn ×2; neighbours 6 O at 2.08–2.32 Å
V ×2; neighbours 4 O at 1.71–1.92 Å
Bi ×2; neighbours 5 O at 2.08–2.53 Å
O ×2; neighbours 1 V at 1.77 Å, 1 Mn at 2.18 Å, 1 Bi at 2.25 Å
O ×2; neighbours 1 V at 1.92 Å, 1 Mg at 2.00 Å, 1 Bi at 2.28 Å, 1 Mn at 2.32 Å
O ×2; neighbours 1 V at 1.71 Å, 1 Mg at 2.17 Å, 1 Mn at 2.25 Å
O ×2; neighbours 2 Bi at 2.08–2.30 Å, 2 Mn at 2.12–2.24 Å
O ×2; neighbours 1 V at 1.88 Å, 1 Mg at 2.06 Å, 1 Mn at 2.08 Å, 1 Bi at 2.53 Å
Volume 237.8 Å³ per formula unit, formation energy -1.898 eV/atom

SbO2
Space group Pnna (No. 52), 24 atoms in the conventional cell
Cell: a = 5.460 Å, b = 11.759 Å, c = 4.793 Å
Sb ×4; neighbours 4 O at 2.02–2.22 Å
Sb ×4; neighbours 6 O at 1.94–2.01 Å
O ×8; neighbours 3 Sb at 2.01–2.22 Å
O ×8; neighbours 2 Sb at 1.94–1.96 Å
Volume 38.5 Å³ per formula unit, formation energy -1.585 eV/atom